Crystal structures (calculated, from a machine-learned potential, ±0.05 eV per atom)

MgNd2Tl
Space group Fm-3m (No. 225), 16 atoms in the conventional cell
Cell: a = 7.663 Å
Nd ×8; neighbours 4 Tl at 3.32 Å, 4 Mg at 3.32 Å, 6 Nd at 3.83 Å
Mg ×4; neighbours 8 Nd at 3.32 Å
Tl ×4; neighbours 8 Nd at 3.32 Å
Volume 112.5 Å³ per formula unit, formation energy −1.45 eV per formula unit

Mg2NdTm
Space group Fm-3m (No. 225), 16 atoms in the conventional cell
Cell: a = 7.588 Å
Nd ×4; neighbours 8 Mg at 3.29 Å, 6 Tm at 3.79 Å
Tm ×4; neighbours 8 Mg at 3.29 Å, 6 Nd at 3.79 Å
Mg ×8; neighbours 4 Nd at 3.29 Å, 4 Tm at 3.29 Å
Volume 109.2 Å³ per formula unit, formation energy −0.41 eV per formula unit